Polymorphs of Co2P (calculated, machine-learned potential, ±0.5 kcal/mol)

1) Pnma, 31.8 Å³ per formula unit, energy above the lowest 0.0 kcal/mol; a = 5.559 Å, b = 3.486 Å, c = 6.563 Å
   Co (0.532, 0.250, 0.667): 5 P at 2.26–2.53 Å, 10 Co at 2.60–2.98 Å
   Co (0.856, 0.750, 0.565): 4 P at 2.14–2.21 Å, 8 Co at 2.51–2.68 Å
   P (0.247, 0.750, 0.622): 9 Co at 2.14–2.53 Å

2) P-62m, 32.0 Å³ per formula unit, energy above the lowest 1.4 kcal/mol; a = 5.721 Å, c = 3.389 Å
   Co (0.601, 0.000, 0.500): 5 P at 2.28–2.44 Å, 12 Co at 2.59–3.39 Å
   Co (0.000, 0.259, 0.000): 4 P at 2.15–2.25 Å, 10 Co at 2.56–3.39 Å
   P (0.000, 0.000, 0.500): 9 Co at 2.25–2.28 Å
   P (0.667, 0.333, 0.000): 9 Co at 2.15–2.44 Å

* * *

Polymorphs of Co3P4O16 (±4 kcal/mol)

a) P2_1/c, 273.2 Å³ per formula unit, relative energy 0.0 kcal/mol
   Co: 5 to 6 O at 1.80–2.02 Å
   P: 4 O at 1.49–1.57 Å
   O: 1 P at 1.49–1.57 Å, 1 Co at 1.80–2.02 Å
b) P1, 281.5 Å³ per formula unit, relative energy 17.6 kcal/mol
   Co: 5 to 6 O at 1.79–2.33 Å
   P: 4 O at 1.51–1.57 Å
   O: 1 P at 1.51–1.57 Å, 0 to 2 Co at 1.79–2.33 Å
c) P2_1, 270.3 Å³ per formula unit, relative energy 14.5 kcal/mol
   Co: 5 to 6 O at 1.78–2.21 Å
   P: 4 O at 1.50–1.58 Å
   O: 1 P at 1.50–1.58 Å, 0 to 2 Co at 1.78–2.21 Å
d) P2_1, 266.2 Å³ per formula unit, relative energy 12.1 kcal/mol
   Co: 5 to 6 O at 1.76–2.18 Å
   P: 4 O at 1.50–1.56 Å
   O: 1 P at 1.50–1.56 Å, 0 to 2 Co at 1.76–2.18 Å

* * *

Polymorphs of MgCoP2O7 (±7 meV/atom)

1) C2, 157.4 Å³ per formula unit, relative energy 159 meV/atom; a = 6.839 Å, b = 9.046 Å, c = 5.090 Å, β = 91.8 °
   Mg: 6 O at 1.96–2.30 Å
   Co: 4 O at 1.94–2.03 Å
   P: 4 O at 1.49–1.59 Å
   O: 1 to 2 P at 1.49–1.59 Å, 0 to 1 Co at 1.94–2.03 Å, 0 to 1 Mg at 1.96–2.30 Å

2) P1, 139.8 Å³ per formula unit, relative energy 128 meV/atom; a = 5.061 Å, b = 5.554 Å, c = 5.578 Å, α = 74.0 °, β = 82.6 °, γ = 68.1 °
   Mg: 5 O at 1.93–2.11 Å
   Co: 5 O at 1.95–2.20 Å
   P: 4 O at 1.50–1.63 Å
   O: 1 to 2 P at 1.50–1.63 Å, 0 to 1 Co at 1.95–2.20 Å, 0 to 1 Mg at 1.93–2.11 Å

3) P2_1/c, 119.1 Å³ per formula unit, relative energy 1 meV/atom; a = 6.952 Å, b = 8.304 Å, c = 9.011 Å, β = 113.7 °
   Mg: 5 O at 1.95–2.07 Å
   Co: 6 O at 2.05–2.17 Å
   P: 4 O at 1.49–1.60 Å
   O: 1 to 2 P at 1.49–1.60 Å, 0 to 1 Mg at 1.95–2.07 Å, 0 to 2 Co at 2.05–2.17 Å

4) P-1, 121.2 Å³ per formula unit, relative energy 34 meV/atom; a = 6.173 Å, b = 6.475 Å, c = 6.845 Å, α = 79.5 °, β = 65.0 °, γ = 80.2 °
   Mg: 5 O at 1.99–2.12 Å
   Co: 5 O at 1.96–2.14 Å
   P: 4 O at 1.50–1.62 Å
   O: 1 to 2 P at 1.50–1.62 Å, 0 to 2 Mg at 1.99–2.12 Å, 0 to 2 Co at 1.96–2.14 Å

5) P-1, 118.0 Å³ per formula unit, relative energy 0 meV/atom; a = 5.425 Å, b = 6.341 Å, c = 7.284 Å, α = 82.2 °, β = 86.8 °, γ = 71.9 °
   Mg: 6 O at 2.02–2.13 Å
   Co: 5 O at 1.99–2.16 Å
   P: 4 O at 1.50–1.59 Å
   O: 1 to 2 P at 1.50–1.59 Å, 0 to 1 Co at 1.99–2.16 Å, 0 to 2 Mg at 2.02–2.13 Å

6) C2, 116.4 Å³ per formula unit, relative energy 4 meV/atom; a = 6.454 Å, b = 8.269 Å, c = 4.482 Å, β = 103.3 °
   Mg: 6 O at 2.03–2.19 Å
   Co: 6 O at 2.06–2.28 Å
   P: 4 O at 1.51–1.57 Å
   O: 1 to 2 P at 1.51–1.57 Å, 0 to 1 Mg at 2.03–2.19 Å, 0 to 1 Co at 2.06–2.28 Å

* * *

Crystal structures (±5 kJ/mol per atom)

CoP
Space group Pnma (No. 62), 8 atoms in the conventional cell
Cell: a = 5.052 Å, b = 3.267 Å, c = 5.513 Å
Co ×4 at 0.5007 0.2500 0.6964; neighbours 6 P at 2.20–2.34 Å, 6 Co at 2.59–3.27 Å
P ×4 at 0.6904 0.2500 0.0826; neighbours 6 Co at 2.20–2.34 Å
Volume 22.7 Å³ per formula unit, formation energy -111 kJ/mol

---

PrCo2P2
Space group I4/mmm (No. 139), 10 atoms in the conventional cell
Cell: a = 3.895 Å, c = 9.620 Å
Pr ×2 at 0.5000 0.5000 0.5000; neighbours 10 P at 3.03–3.55 Å, 8 Co at 3.09 Å, 4 Pr at 3.90 Å
Co ×4 at 0.5000 0.0000 0.7500; neighbours 4 P at 2.26 Å, 4 Co at 2.75 Å, 4 Pr at 3.09 Å
P ×4 at 0.0000 0.0000 0.6309; neighbours 4 Co at 2.26 Å, 1 P at 2.52 Å, 5 Pr at 3.03–3.55 Å
Volume 73.0 Å³ per formula unit, formation energy -502 kJ/mol

---

PrCo8P5
Space group Pmmn (No. 59), 28 atoms in the conventional cell, origin choice 2
Cell: a = 3.536 Å, b = 10.418 Å, c = 9.229 Å
Pr ×2 at 0.7500 0.2500 0.1772; neighbours 13 Co at 3.02–3.92 Å, 8 P at 3.05–3.10 Å, 2 Pr at 3.54 Å
Co ×4 at 0.7500 0.4176 0.4796; neighbours 4 P at 2.15–2.24 Å, 7 Co at 2.49–2.69 Å, 1 Pr at 3.29 Å
Co ×4 at 0.7500 0.4960 0.8892; neighbours 4 P at 2.15–2.25 Å, 5 Co at 2.59–2.73 Å, 3 Pr at 3.24–3.69 Å
Co ×4 at 0.7500 0.6091 0.3030; neighbours 5 P at 2.21–2.51 Å, 9 Co at 2.58–2.94 Å, 1 Pr at 3.92 Å
Co ×2 at 0.7500 0.2500 0.8495; neighbours 5 P at 2.17–2.30 Å, 6 Co at 2.59–2.70 Å, 1 Pr at 3.02 Å
Co ×2 at 0.2500 0.2500 0.4520; neighbours 4 P at 2.25–2.32 Å, 6 Co at 2.50–2.70 Å, 2 Pr at 3.09 Å
P ×4 at 0.7500 0.6319 0.0647; neighbours 6 Co at 2.15–2.30 Å, 1 P at 2.46 Å, 2 Pr at 3.10 Å
P ×4 at 0.7500 0.5587 0.6622; neighbours 7 Co at 2.19–2.51 Å, 2 Pr at 3.05 Å
P ×2 at 0.7500 0.2500 0.6146; neighbours 9 Co at 2.15–2.42 Å
Volume 170.0 Å³ per formula unit, formation energy -987 kJ/mol

* * *

Crystal structures (±0.7 kcal/mol per atom)

LiCoPO4
Space group Pna2_1 (No. 33), 28 atoms in the conventional cell
Cell: a = 9.986 Å, b = 4.944 Å, c = 6.686 Å
Li ×4 at 0.6539 0.1857 0.7870; neighbours 4 O at 1.94–1.98 Å
Co ×4 at 0.8443 0.6854 0.7854; neighbours 4 O at 1.96–1.98 Å
P ×4 at 0.5934 0.6819 0.5373; neighbours 4 O at 1.53 Å
O ×4 at 0.1585 0.6980 0.7259; neighbours 1 P at 1.54 Å, 1 Li at 1.94 Å, 1 Co at 1.98 Å
O ×4 at 0.4440 0.7530 0.5369; neighbours 1 P at 1.53 Å, 1 Li at 1.96 Å, 1 Co at 1.96 Å
O ×4 at 0.3401 0.2036 0.8478; neighbours 1 P at 1.54 Å, 1 Co at 1.97 Å, 1 Li at 1.98 Å
O ×4 at 0.3843 0.6257 0.0379; neighbours 1 P at 1.54 Å, 1 Li at 1.95 Å, 1 Co at 1.97 Å
Volume 82.5 Å³ per formula unit, formation energy −373 kcal/mol

---

LiCo2P2O8
Space group Pc (No. 7), 52 atoms in the conventional cell
Cell: a = 8.311 Å, b = 5.038 Å, c = 16.239 Å, β = 101.38 °
Li ×2 at 0.0098 0.3485 0.7491; neighbours 4 O at 1.90–2.05 Å
Li ×2 at 0.6059 0.8494 0.5078; neighbours 4 O at 1.92–1.99 Å
Co ×2 at 0.3746 0.3481 0.8723; neighbours 4 O at 1.93–1.99 Å
Co ×2 at 0.4599 0.2041 0.6398; neighbours 4 O at 1.81–1.90 Å
Co ×2 at 0.8923 0.7078 0.8886; neighbours 4 O at 1.79–1.91 Å
Co ×2 at 0.9760 0.8437 0.6212; neighbours 4 O at 1.93–2.01 Å
P ×2 at 0.1868 0.8395 0.8100; neighbours 4 O at 1.51–1.57 Å
P ×2 at 0.2810 0.7037 0.5606; neighbours 4 O at 1.51–1.55 Å
P ×2 at 0.6993 0.2039 0.8210; neighbours 4 O at 1.52–1.54 Å
P ×2 at 0.7808 0.3312 0.5711; neighbours 4 O at 1.52–1.54 Å
O ×2 at 0.1018 0.7891 0.8867; neighbours 1 P at 1.57 Å, 1 Co at 1.79 Å
O ×2 at 0.0730 0.7147 0.7339; neighbours 1 P at 1.53 Å, 1 Li at 1.95 Å, 1 Co at 1.96 Å
O ×2 at 0.2029 0.1395 0.7978; neighbours 1 P at 1.53 Å, 1 Li at 1.95 Å, 1 Co at 1.98 Å
O ×2 at 0.1014 0.7770 0.5354; neighbours 1 P at 1.51 Å, 1 Co at 1.93 Å
O ×2 at 0.3766 0.2629 0.9902; neighbours 1 P at 1.52 Å, 1 Li at 1.95 Å, 1 Co at 1.96 Å
O ×2 at 0.3531 0.7076 0.8313; neighbours 1 P at 1.51 Å, 1 Co at 1.93 Å
O ×2 at 0.2902 0.4121 0.5914; neighbours 1 P at 1.55 Å, 1 Co at 1.81 Å
O ×2 at 0.3663 0.8724 0.6364; neighbours 1 P at 1.55 Å, 1 Co at 1.84 Å
O ×2 at 0.6105 0.2460 0.8935; neighbours 1 P at 1.52 Å, 1 Li at 1.92 Å, 1 Co at 1.99 Å
O ×2 at 0.5828 0.2954 0.7405; neighbours 1 P at 1.54 Å, 1 Co at 1.81 Å
O ×2 at 0.7475 0.9144 0.8116; neighbours 1 P at 1.53 Å, 1 Co at 1.87 Å
O ×2 at 0.6129 0.1951 0.5671; neighbours 1 P at 1.54 Å, 1 Co at 1.90 Å, 1 Li at 1.99 Å
O ×2 at 0.8285 0.7496 0.9880; neighbours 1 P at 1.53 Å, 1 Co at 1.81 Å
O ×2 at 0.8577 0.3720 0.8337; neighbours 1 P at 1.54 Å, 1 Co at 1.91 Å, 1 Li at 2.05 Å
O ×2 at 0.7708 0.6306 0.5811; neighbours 1 P at 1.52 Å, 1 Li at 1.97 Å, 1 Co at 2.01 Å
O ×2 at 0.9072 0.2096 0.6426; neighbours 1 P at 1.53 Å, 1 Li at 1.90 Å, 1 Co at 1.98 Å
Volume 166.6 Å³ per formula unit, formation energy −630 kcal/mol

---

LiCoPO4
Space group Cc (No. 9), 28 atoms in the conventional cell
Cell: a = 8.423 Å, b = 4.961 Å, c = 8.327 Å, β = 107.56 °
Li ×4 at 0.2546 0.1784 0.5049; neighbours 4 O at 1.95–2.01 Å
Co ×4 at 0.4967 0.3135 0.2489; neighbours 4 O at 1.97 Å
P ×4 at 0.1245 0.3110 0.1262; neighbours 4 O at 1.54 Å
O ×4 at 0.1524 0.6151 0.1562; neighbours 1 P at 1.54 Å, 1 Co at 1.97 Å, 1 Li at 2.01 Å
O ×4 at 0.2809 0.1922 0.0944; neighbours 1 P at 1.54 Å, 1 Li at 1.97 Å, 1 Co at 1.98 Å
O ×4 at 0.0920 0.1805 0.2810; neighbours 1 P at 1.54 Å, 1 Li at 1.95 Å, 1 Co at 1.97 Å
O ×4 at 0.4727 0.2503 0.4736; neighbours 1 P at 1.54 Å, 1 Li at 1.96 Å, 1 Co at 1.97 Å
Volume 82.9 Å³ per formula unit, formation energy −371 kcal/mol

* * *

QCo5P3 (Pnma), Q = Ce, Pr, Nd, Sm, Gd and Tb (±0.05 eV per atom)

compound: CeCo5P3, PrCo5P3, NdCo5P3, SmCo5P3, GdCo5P3, TbCo5P3
a (Å): 11.749, 11.824, 11.807, 11.773, 11.756, 11.732
b (Å): 3.682, 3.687, 3.678, 3.661, 3.651, 3.641
c (Å): 10.356, 10.392, 10.371, 10.326, 10.301, 10.278
volume per formula unit (Å³): 112.0, 113.3, 112.6, 111.3, 110.5, 109.8
formation energy (eV per formula unit): -7.56, -7.29, -7.37, -7.50, -7.59, -7.68

* * *

Polymorphs of LiCoP2O7 (±7 meV/atom)

1) C2/c, 108.3 Å³ per formula unit, relative energy 0 meV/atom
   Li: 4 O at 1.97–2.07 Å
   Co: 6 O at 1.89–1.93 Å
   P: 4 O at 1.50–1.60 Å
   O: 1 to 2 P at 1.50–1.60 Å, 0 to 1 Co at 1.89–1.93 Å, 0 to 1 Li at 1.97–2.07 Å
2) P2_1/c, 119.1 Å³ per formula unit, relative energy 26 meV/atom
   Li: 5 O at 1.91–2.41 Å
   Co: 5 O at 1.82–2.03 Å
   P: 4 O at 1.48–1.60 Å
   O: 1 to 2 P at 1.48–1.60 Å, 0 to 1 Co at 1.82–2.03 Å, 0 to 2 Li at 1.91–2.41 Å
3) P-1, 119.5 Å³ per formula unit, relative energy 9 meV/atom
   Li: 4 O at 1.88–2.06 Å
   Co: 6 O at 1.86–2.10 Å
   P: 4 O at 1.48–1.59 Å
   O: 1 to 2 P at 1.48–1.59 Å, 0 to 2 Co at 1.86–2.10 Å, 0 to 2 Li at 1.88–2.06 Å

* * *

Polymorphs of Co3P2O9 (±9 kJ/mol)

a) P-1, 172.0 Å³ per formula unit, energy above the lowest 461.9 kJ/mol
   Co: 4 to 5 O at 1.81–2.27 Å, 0 to 1 P at 2.18–2.27 Å
   P: 3 to 4 O at 1.51–1.58 Å, 0 to 1 Co at 2.18–2.27 Å
   O: 0 to 1 P at 1.51–1.58 Å, 0 to 3 Co at 1.81–2.27 Å, 0 to 1 O at 1.25–1.34 Å

b) P2_1/c, 152.4 Å³ per formula unit, energy above the lowest 0.0 kJ/mol
   Co: 5 to 6 O at 1.76–2.22 Å
   P: 4 O at 1.49–1.57 Å
   O: 0 to 1 P at 1.49–1.57 Å, 1 to 2 Co at 1.76–2.22 Å

c) P2_1/c, 212.4 Å³ per formula unit, energy above the lowest 107.1 kJ/mol
   Co: 4 O at 1.72–2.06 Å
   P: 4 O at 1.51–1.59 Å
   O: 0 to 1 P at 1.51–1.59 Å, 1 to 2 Co at 1.72–2.06 Å

* * *

Crystal structures (±1.2 kcal/mol per atom)

### LiCo2P2O8
Space group Pc (No. 7), 26 atoms in the conventional cell
Cell: a = 7.596 Å, b = 5.336 Å, c = 8.175 Å, β = 105.56 °
Li ×2 at 0.3551 0.6624 0.3940
Co ×2 at 0.5017 0.1599 0.2861
Co ×2 at 0.9348 0.6762 0.0305
P ×2 at 0.2480 0.8404 0.0177
P ×2 at 0.7496 0.6708 0.3285
O ×2 at 0.9180 0.3259 0.9835
O ×2 at 0.3297 0.1017 0.0639
O ×2 at 0.7964 0.7730 0.1695
O ×2 at 0.2041 0.7043 0.1688
O ×2 at 0.7088 0.3847 0.3122
O ×2 at 0.5872 0.8157 0.3549
O ×2 at 0.3798 0.3132 0.4444
O ×2 at 0.0560 0.1495 0.3910
Volume 159.6 Å³ per formula unit, formation energy −620 kcal/mol

### Li5V3P8O29
Space group P1 (No. 1), 90 atoms in the conventional cell
Cell: a = 9.553 Å, b = 9.625 Å, c = 14.129 Å, α = 88.79 °, β = 89.61 °, γ = 60.49 °
Li: neighbours 3 to 5 O at 1.81–2.29 Å
V: neighbours 6 O at 1.73–2.03 Å
P: neighbours 4 O at 1.46–1.64 Å
O: neighbours 1 to 2 P at 1.46–1.64 Å, 0 to 2 Li at 1.81–2.29 Å, 0 to 1 V at 1.73–2.03 Å
Volume 565.2 Å³ per formula unit, formation energy −2570 kcal/mol

### PmHo
Space group P-6m2 (No. 187), 2 atoms in the conventional cell
Cell: a = 3.561 Å, c = 5.729 Å
Pm ×1 at 0.0000 0.0000 0.0000
Ho ×1 at 0.3333 0.6667 0.5000
Volume 62.9 Å³ per formula unit, formation energy 1 kcal/mol

### LiLu2Ru
Space group Fm-3m (No. 225), 16 atoms in the conventional cell
Cell: a = 6.766 Å
Li ×4 at 0.5000 0.0000 0.5000
Lu ×8 at 0.2500 0.7500 0.2500
Ru ×4 at 0.0000 0.0000 0.5000
Volume 77.4 Å³ per formula unit, formation energy −27 kcal/mol

### TbNiSn4
Space group Cmmm (No. 65), 24 atoms in the conventional cell
Cell: a = 4.343 Å, b = 28.299 Å, c = 4.401 Å
Tb ×4 at 0.5000 0.6924 0.5000
Ni ×4 at 0.5000 0.9486 0.0000
Sn ×4 at 0.5000 0.8917 0.5000
Sn ×4 at 0.5000 0.7850 0.0000
Sn ×4 at 0.5000 0.6090 0.0000
Sn ×2 at 0.5000 0.5000 0.0000
Sn ×2 at 0.5000 0.0000 0.5000
Volume 135.2 Å³ per formula unit, formation energy −62 kcal/mol

### Na5Mn3F14
Space group Pna2_1 (No. 33), 88 atoms in the conventional cell
Cell: a = 12.309 Å, b = 7.424 Å, c = 11.919 Å
Na ×4 at 0.4186 0.8289 0.7570
Na ×4 at 0.2341 0.7320 0.9917
Na ×4 at 0.0768 0.7997 0.2530
Na ×4 at 0.2341 0.7243 0.4985
Na ×4 at 0.0159 0.0329 0.0330
Mn ×4 at 0.3366 0.5024 0.2468
Mn ×4 at 0.4988 0.9936 0.5014
Mn ×4 at 0.3133 0.9998 0.2469
F ×4 at 0.9185 0.4321 0.3555
F ×4 at 0.1961 0.5834 0.2525
F ×4 at 0.6118 0.1295 0.4473
F ×4 at 0.1068 0.2627 0.7380
F ×4 at 0.2906 0.4558 0.6359
F ×4 at 0.0557 0.7129 0.4362
F ×4 at 0.4390 0.1978 0.5651
F ×4 at 0.2798 0.4334 0.8578
F ×4 at 0.2411 0.7554 0.7643
F ×4 at 0.5171 0.5676 0.7349
F ×4 at 0.8925 0.6547 0.5615
F ×4 at 0.3323 0.4936 0.0903
F ×4 at 0.1526 0.0083 0.9036
F ×4 at 0.5923 0.9109 0.6391
Volume 272.3 Å³ per formula unit, formation energy −1480 kcal/mol